Relaxed crystal structures (calculated, ±0.05 eV per atom)

### Ce2Fe2S5
Space group Cmc2_1 (No. 36), 36 atoms in the conventional cell
Cell: a = 3.921 Å, b = 17.086 Å, c = 11.355 Å
Ce ×4 at 0.5000 0.1100 0.5481
Ce ×4 at 0.5000 0.1119 0.9465
Fe ×4 at 0.5000 0.2404 0.7543
Fe ×4 at 0.5000 0.4092 0.7412
S ×4 at 0.5000 0.3089 0.5873
S ×4 at 0.5000 0.3099 0.9183
S ×4 at 0.0000 0.1568 0.7536
S ×4 at 0.5000 0.4904 0.5523
S ×4 at 0.0000 0.4683 0.8123
Volume 190.2 Å³ per formula unit, formation energy -13.24 eV per formula unit

### CeFeSb2
Space group P4/nmm (No. 129), 8 atoms in the conventional cell, origin choice 2
Cell: a = 4.239 Å, c = 10.588 Å
Ce ×2 at 0.2500 0.2500 0.7611
Fe ×2 at 0.7500 0.2500 0.5000
Sb ×2 at 0.7500 0.2500 0.0000
Sb ×2 at 0.2500 0.2500 0.3445
Volume 95.1 Å³ per formula unit, formation energy -2.84 eV per formula unit